Crystal structures (computed, machine-learned potential, ±4 kJ/mol per atom)

### Cs2NaPrCl6
Space group Fm-3m (No. 225), 40 atoms in the conventional cell
Cell: a = 10.799 Å
Cs ×8 at 0.7500 0.7500 0.7500; neighbours 12 Cl at 3.82 Å
Na ×4 at 0.5000 0.0000 0.0000; neighbours 6 Cl at 2.70 Å
Pr ×4 at 0.5000 0.0000 0.5000; neighbours 6 Cl at 2.70 Å
Cl ×24 at 0.2503 0.0000 0.0000; neighbours 1 Na at 2.70 Å, 1 Pr at 2.70 Å, 4 Cs at 3.82 Å
Volume 314.8 Å³ per formula unit, formation energy -2379 kJ/mol

### Cs2NaSbCl6
Space group Fm-3m (No. 225), 40 atoms in the conventional cell
Cell: a = 10.642 Å
Cs ×8 at 0.2500 0.7500 0.2500; neighbours 12 Cl at 3.76 Å
Na ×4 at 0.0000 0.0000 0.5000; neighbours 6 Cl at 2.70 Å
Sb ×4 at 0.5000 0.0000 0.5000; neighbours 6 Cl at 2.62 Å
Cl ×24 at 0.2464 0.5000 0.5000; neighbours 1 Sb at 2.62 Å, 1 Na at 2.70 Å, 4 Cs at 3.76 Å
Volume 301.3 Å³ per formula unit, formation energy -1735 kJ/mol

### Cs2NaTaCl6
Space group Fm-3m (No. 225), 40 atoms in the conventional cell
Cell: a = 10.367 Å
Cs ×8 at 0.2500 0.7500 0.2500; neighbours 12 Cl at 3.67 Å
Na ×4 at 0.5000 0.0000 0.0000; neighbours 6 Cl at 2.71 Å
Ta ×4 at 0.0000 0.5000 0.5000; neighbours 6 Cl at 2.47 Å
Cl ×24 at 0.2385 0.5000 0.5000; neighbours 1 Ta at 2.47 Å, 1 Na at 2.71 Å, 4 Cs at 3.67 Å
Volume 278.6 Å³ per formula unit, formation energy -1856 kJ/mol

### Cs2NaUCl6
Space group Fm-3m (No. 225), 40 atoms in the conventional cell
Cell: a = 10.833 Å
Cs ×8 at 0.2500 0.7500 0.2500; neighbours 12 Cl at 3.83 Å
Na ×4 at 0.0000 0.0000 0.0000; neighbours 6 Cl at 2.70 Å
U ×4 at 0.0000 0.5000 0.0000; neighbours 6 Cl at 2.72 Å
Cl ×24 at 0.0000 0.7512 0.0000; neighbours 1 Na at 2.70 Å, 1 U at 2.72 Å, 4 Cs at 3.83 Å
Volume 317.8 Å³ per formula unit, formation energy -2215 kJ/mol

### Cs2NaYCl6
Space group Fm-3m (No. 225), 40 atoms in the conventional cell
Cell: a = 10.625 Å
Cs ×8 at 0.7500 0.2500 0.2500; neighbours 12 Cl at 3.76 Å
Na ×4 at 0.5000 0.5000 0.5000; neighbours 6 Cl at 2.70 Å
Y ×4 at 0.5000 0.5000 0.0000; neighbours 6 Cl at 2.61 Å
Cl ×24 at 0.2455 0.5000 0.5000; neighbours 1 Y at 2.61 Å, 1 Na at 2.70 Å, 4 Cs at 3.76 Å
Volume 299.9 Å³ per formula unit, formation energy -2421 kJ/mol

### CsNbCl6
Space group C2/c (No. 15), 32 atoms in the conventional cell
Cell: a = 12.006 Å, b = 6.180 Å, c = 12.121 Å, β = 101.41 °
Cs ×4 at 0.5000 0.3953 0.2500; neighbours 12 Cl at 3.53–3.61 Å
Nb ×4 at 0.2500 0.7500 0.0000; neighbours 6 Cl at 2.35 Å
Cl ×8 at 0.4206 0.8950 0.1031; neighbours 1 Nb at 2.36 Å, 2 Cs at 3.60 Å
Cl ×8 at 0.2148 0.5840 0.1645; neighbours 1 Nb at 2.35 Å, 2 Cs at 3.53–3.57 Å
Cl ×8 at 0.1507 0.9402 0.5378; neighbours 1 Nb at 2.35 Å, 2 Cs at 3.57–3.61 Å
Volume 220.4 Å³ per formula unit, formation energy -1317 kJ/mol